Crystal structures (computed, ±5 kJ/mol per atom)

Al2Te4O11
Space group P2_1/c (No. 14), 34 atoms in the conventional cell
Cell: a = 6.842 Å, b = 7.463 Å, c = 9.511 Å, β = 100.18 °
Al ×4 at 0.6820 0.4972 0.6142; neighbours 6 O at 1.87–1.93 Å
Te ×4 at 0.1460 0.6387 0.6783; neighbours 3 O at 1.86–1.88 Å
Te ×4 at 0.6759 0.6435 0.9142; neighbours 3 O at 1.84–1.90 Å
O ×4 at 0.8340 0.3538 0.5142; neighbours 1 Te at 1.86 Å, 1 Al at 1.87 Å
O ×4 at 0.5593 0.8648 0.9509; neighbours 1 Te at 1.89 Å, 2 Al at 1.93 Å
O ×4 at 0.2112 0.8780 0.7169; neighbours 1 Te at 1.86 Å, 1 Al at 1.87 Å
O ×2 at 0.5000 0.0000 0.5000; neighbours 2 Te at 1.90 Å
O ×4 at 0.5331 0.6299 0.7311; neighbours 1 Te at 1.84 Å, 1 Al at 1.91 Å
O ×4 at 0.8714 0.6821 0.6521; neighbours 1 Te at 1.88 Å, 1 Al at 1.88 Å
Volume 239.0 Å³ per formula unit, formation energy -2987 kJ/mol

---

Be2Dy2GeO7
Space group P-42_1m (No. 113), 24 atoms in the conventional cell
Cell: a = 7.393 Å, c = 4.765 Å
Dy ×4 at 0.6586 0.8414 0.0047; neighbours 8 O at 2.25–2.57 Å
Be ×4 at 0.3649 0.8649 0.5470; neighbours 4 O at 1.56–1.69 Å
Ge ×2 at 0.5000 0.5000 0.5000; neighbours 4 O at 1.74 Å
O ×8 at 0.9191 0.8286 0.2850; neighbours 1 Be at 1.69 Å, 1 Ge at 1.74 Å, 2 Dy at 2.35–2.57 Å
O ×2 at 0.0000 0.5000 0.3145; neighbours 2 Be at 1.56 Å, 2 Dy at 2.25 Å
O ×4 at 0.1420 0.3580 0.7840; neighbours 1 Be at 1.58 Å, 3 Dy at 2.33–2.44 Å
Volume 130.2 Å³ per formula unit, formation energy -3764 kJ/mol

---

Rb2MgH4
Space group C2/m (No. 12), 14 atoms in the conventional cell
Cell: a = 5.799 Å, b = 5.803 Å, c = 7.541 Å, β = 112.39 °
Rb ×4 at 0.3561 0.5000 0.7101; neighbours 9 H at 2.88–2.97 Å
Mg ×2 at 0.5000 0.0000 0.0000; neighbours 6 H at 1.98–2.05 Å
H ×4 at 0.3595 0.0000 0.7165; neighbours 1 Mg at 1.98 Å, 5 Rb at 2.90–2.97 Å
H ×4 at 0.7500 0.2500 0.0000; neighbours 2 Mg at 2.05 Å, 4 Rb at 2.88 Å
Volume 117.3 Å³ per formula unit, formation energy -217 kJ/mol

Crystal structure (±0.03 eV/atom)

### Na9Zn4Nb2P9O36
Space group P1 (No. 1), 360 atoms in the conventional cell
Cell: a = 8.864 Å, b = 21.612 Å, c = 23.284 Å, α = 89.83 °, β = 79.09 °, γ = 89.99 °
Na: neighbours 5 to 9 O at 2.21–3.05 Å
Nb: neighbours 6 O at 1.85–2.09 Å
Zn: neighbours 5 to 6 O at 1.92–2.28 Å
P: neighbours 4 O at 1.48–1.62 Å
O: neighbours 1 P at 1.48–1.62 Å, 0 to 1 Zn at 1.92–2.28 Å, 0 to 3 Na at 2.21–3.05 Å, 0 to 1 Nb at 1.85–2.09 Å
Volume 730.0 Å³ per formula unit, formation energy -2.499 eV/atom